Crystal structures (computed, machine-learned potential, ±5 kJ/mol per atom)

LiUAsO6
Space group P-1 (No. 2), 18 atoms in the conventional cell
Cell: a = 5.010 Å, b = 5.277 Å, c = 10.108 Å, α = 89.92 °, β = 82.72 °, γ = 74.60 °
Li ×2 at 0.9505 0.4430 0.7697
U ×1 at 0.5000 0.5000 0.5000
U ×1 at 0.0000 0.0000 0.0000
As ×2 at 0.4184 0.9790 0.2577
O ×2 at 0.1748 0.5104 0.6012
O ×2 at 0.2378 0.6868 0.0170
O ×2 at 0.7314 0.8516 0.1660
O ×2 at 0.7097 0.2633 0.6754
O ×2 at 0.8065 0.8310 0.8365
O ×2 at 0.4601 0.1665 0.3813
Volume 127.7 Å³ per formula unit, formation energy -2164 kJ/mol

---

ZrIrSn
Space group P-62m (No. 189), 9 atoms in the conventional cell
Cell: a = 7.284 Å, c = 3.690 Å
Zr ×3 at 0.0000 0.6049 0.0000
Sn ×3 at 0.2673 0.0000 0.5000
Ir ×2 at 0.6667 0.3333 0.5000
Ir ×1 at 0.0000 0.0000 0.0000
Volume 56.5 Å³ per formula unit, formation energy -241 kJ/mol
Same arrangement of atoms: TbPtIn, LuAuIn, SmCuCd, HoCuIn

---

BaNdEuVO6
Space group F-43m (No. 216), 40 atoms in the conventional cell
Cell: a = 8.284 Å
Ba ×4 at 0.0000 0.5000 0.5000
Nd ×4 at 0.2500 0.7500 0.2500
Eu ×4 at 0.0000 0.0000 0.5000
V ×4 at 0.2500 0.2500 0.2500
O ×24 at 0.0231 0.2500 0.2500
Volume 142.1 Å³ per formula unit, formation energy -2960 kJ/mol
Same arrangement of atoms: KSrNdWO6, KLaSmSbO6, NaHfSnNbO6, NaHfSnWO6